# Crystal structures of Al2Mo3O12 (computed, machine-learned potential, ±3 kcal/mol)

A) Pbcn, 256.9 Å³ per formula unit, relative energy 0.3 kcal/mol
   Al: 6 O at 1.86–1.90 Å
   Mo: 4 O at 1.75 Å
   O: 1 Mo at 1.75 Å, 1 Al at 1.86–1.90 Å
B) P2_1/c, 251.6 Å³ per formula unit, relative energy 0.0 kcal/mol
   Al: 6 O at 1.86–1.91 Å
   Mo: 4 O at 1.75–1.77 Å
   O: 1 Mo at 1.75–1.77 Å, 1 Al at 1.86–1.91 Å